Relaxed crystal structures (computed, from a machine-learned potential, ±0.05 eV/atom)

Ni2Ti3NbP6O24
Space group P1 (No. 1), 36 atoms in the conventional cell
Cell: a = 8.481 Å, b = 8.496 Å, c = 8.519 Å, α = 61.01 °, β = 61.21 °, γ = 61.18 °
Ti ×1 at 0.1470 0.1364 0.1312; neighbours 6 O at 1.88–2.02 Å
Ti ×1 at 0.3593 0.3611 0.3554; neighbours 6 O at 1.97–2.09 Å
Ti ×1 at 0.6451 0.6406 0.6455; neighbours 6 O at 1.96–2.11 Å
Nb ×1 at 0.8723 0.8634 0.8546; neighbours 6 O at 1.92–2.02 Å
Ni ×1 at 0.8862 0.9769 0.0995; neighbours 3 O at 1.99 Å
Ni ×1 at 0.5030 0.5027 0.4958; neighbours 6 O at 2.11–2.14 Å
P ×1 at 0.7473 0.0505 0.4594; neighbours 4 O at 1.50–1.56 Å
P ×1 at 0.0508 0.4578 0.7450; neighbours 4 O at 1.51–1.55 Å
P ×1 at 0.5327 0.2617 0.9534; neighbours 4 O at 1.50–1.57 Å
P ×1 at 0.9558 0.5260 0.2611; neighbours 4 O at 1.50–1.58 Å
P ×1 at 0.2649 0.9541 0.5234; neighbours 4 O at 1.50–1.56 Å
P ×1 at 0.4626 0.7494 0.0434; neighbours 4 O at 1.50–1.55 Å
O ×1 at 0.3214 0.1102 0.4964; neighbours 1 P at 1.50 Å, 1 Ti at 1.97 Å
O ×1 at 0.5073 0.3197 0.1066; neighbours 1 P at 1.50 Å, 1 Ti at 1.98 Å
O ×1 at 0.9062 0.0684 0.2626; neighbours 1 P at 1.56 Å, 1 Ni at 1.99 Å, 1 Ti at 2.02 Å
O ×1 at 0.1101 0.5064 0.3152; neighbours 1 P at 1.50 Å, 1 Ti at 1.97 Å
O ×1 at 0.8242 0.0043 0.6125; neighbours 1 P at 1.54 Å, 1 Nb at 1.95 Å
O ×1 at 0.5895 0.2428 0.4515; neighbours 1 P at 1.53 Å, 1 Ti at 2.08 Å, 1 Ni at 2.13 Å
O ×1 at 0.0754 0.2697 0.9070; neighbours 1 P at 1.52 Å, 1 Ti at 1.91 Å
O ×1 at 0.2411 0.4570 0.5837; neighbours 1 P at 1.53 Å, 1 Ti at 2.08 Å, 1 Ni at 2.14 Å
O ×1 at 0.3806 0.1827 0.0060; neighbours 1 P at 1.52 Å, 1 Ti at 1.88 Å
O ×1 at 0.4621 0.5883 0.2344; neighbours 1 P at 1.54 Å, 1 Ti at 2.09 Å, 1 Ni at 2.13 Å
O ×1 at 0.7313 0.0998 0.9298; neighbours 1 P at 1.57 Å, 1 Ni at 1.99 Å, 1 Nb at 2.02 Å
O ×1 at 0.0079 0.3751 0.1831; neighbours 1 P at 1.51 Å, 1 Ti at 1.94 Å
O ×1 at 0.9963 0.6231 0.8117; neighbours 1 P at 1.55 Å, 1 Nb at 1.92 Å
O ×1 at 0.2710 0.9084 0.0716; neighbours 1 P at 1.53 Å, 1 Ti at 1.90 Å
O ×1 at 0.5420 0.4165 0.7599; neighbours 1 P at 1.53 Å, 1 Ti at 2.08 Å, 1 Ni at 2.14 Å
O ×1 at 0.6263 0.8214 0.9834; neighbours 1 P at 1.55 Å, 1 Nb at 1.95 Å
O ×1 at 0.7640 0.5368 0.4192; neighbours 1 P at 1.53 Å, 1 Ti at 2.11 Å, 1 Ni at 2.11 Å
O ×1 at 0.9259 0.7264 0.0999; neighbours 1 P at 1.58 Å, 1 Ni at 1.99 Å, 1 Nb at 1.99 Å
O ×1 at 0.4250 0.7619 0.5329; neighbours 1 P at 1.53 Å, 1 Ti at 2.09 Å, 1 Ni at 2.11 Å
O ×1 at 0.1876 0.0059 0.3705; neighbours 1 P at 1.52 Å, 1 Ti at 1.90 Å
O ×1 at 0.8927 0.4912 0.6864; neighbours 1 P at 1.51 Å, 1 Ti at 1.96 Å
O ×1 at 0.1056 0.9228 0.7193; neighbours 1 P at 1.56 Å, 1 Nb at 1.92 Å
O ×1 at 0.4924 0.6890 0.8890; neighbours 1 P at 1.50 Å, 1 Ti at 1.97 Å
O ×1 at 0.6872 0.8914 0.4998; neighbours 1 P at 1.50 Å, 1 Ti at 1.99 Å
Volume 445.2 Å³ per formula unit, formation energy -2.575 eV/atom

MgOsN2
Space group Pna2_1 (No. 33), 16 atoms in the conventional cell
Cell: a = 5.380 Å, b = 6.674 Å, c = 5.453 Å
Mg ×4 at 0.5969 0.3769 0.9988; neighbours 4 N at 2.06–2.12 Å
Os ×4 at 0.5579 0.8408 0.0253; neighbours 4 N at 1.91–2.02 Å
N ×4 at 0.5452 0.8984 0.3673; neighbours 2 Os at 1.91–2.02 Å, 2 Mg at 2.06–2.12 Å
N ×4 at 0.6113 0.3832 0.3787; neighbours 2 Os at 1.92–1.97 Å, 2 Mg at 2.06 Å
Volume 49.0 Å³ per formula unit, formation energy 0.146 eV/atom

BaH16O10
Space group P1 (No. 1), 54 atoms in the conventional cell
Cell: a = 6.471 Å, b = 6.539 Å, c = 11.417 Å, α = 88.77 °, β = 86.25 °, γ = 87.40 °
Ba ×1 at 0.9860 0.0269 0.5105; neighbours 8 O at 2.72–2.90 Å
Ba ×1 at 0.0048 0.9609 0.0071; neighbours 8 O at 2.70–2.86 Å
H ×1 at 0.6241 0.4760 0.4458; neighbours 1 O at 0.98 Å
H ×1 at 0.3592 0.4052 0.9534; neighbours 1 O at 0.99 Å
H ×1 at 0.2208 0.6272 0.6353; neighbours 1 O at 0.98 Å
H ×1 at 0.0414 0.6832 0.7326; neighbours 1 O at 1.00 Å
H ×1 at 0.9153 0.4448 0.6546; neighbours 1 O at 0.97 Å
H ×1 at 0.6860 0.4002 0.6357; neighbours 1 O at 1.00 Å
H ×1 at 0.5468 0.7559 0.6056; neighbours 1 O at 0.99 Å
H ×1 at 0.5898 0.9110 0.5024; neighbours 1 O at 0.99 Å
H ×1 at 0.3851 0.0668 0.6511; neighbours 1 O at 0.98 Å
H ×1 at 0.3459 0.3008 0.6353; neighbours 1 O at 0.99 Å
H ×1 at 0.7236 0.5301 0.1083; neighbours 1 O at 1.00 Å
H ×1 at 0.8898 0.5715 0.0076; neighbours 1 O at 0.99 Å
H ×1 at 0.1866 0.2406 0.2232; neighbours 1 O at 0.97 Å
H ×1 at 0.0269 0.3710 0.1493; neighbours 1 O at 0.98 Å
H ×1 at 0.4146 0.8919 0.1475; neighbours 1 O at 0.98 Å
H ×1 at 0.3692 0.6593 0.1342; neighbours 1 O at 1.01 Å
H ×1 at 0.6606 0.0453 0.2182; neighbours 1 O at 0.99 Å
H ×1 at 0.5716 0.2058 0.1261; neighbours 1 O at 0.99 Å
H ×1 at 0.8945 0.3388 0.3147; neighbours 1 O at 0.98 Å
H ×1 at 0.9699 0.5158 0.3851; neighbours 1 O at 0.98 Å
H ×1 at 0.2007 0.7491 0.2931; neighbours 1 O at 0.99 Å
H ×1 at 0.2783 0.6460 0.4066; neighbours 1 O at 0.98 Å
H ×1 at 0.4504 0.0714 0.3619; neighbours 1 O at 1.00 Å
H ×1 at 0.3686 0.2820 0.4069; neighbours 1 O at 0.97 Å
H ×1 at 0.6947 0.8187 0.3351; neighbours 1 O at 0.96 Å
H ×1 at 0.2045 0.2504 0.8082; neighbours 1 O at 0.98 Å
H ×1 at 0.0677 0.4268 0.8724; neighbours 1 O at 1.00 Å
H ×1 at 0.7989 0.6229 0.8456; neighbours 1 O at 0.96 Å
H ×1 at 0.7527 0.2018 0.7933; neighbours 1 O at 0.98 Å
H ×1 at 0.6359 0.2578 0.9107; neighbours 1 O at 0.98 Å
H ×1 at 0.4358 0.7351 0.9135; neighbours 1 O at 0.97 Å
H ×1 at 0.4959 0.9527 0.8701; neighbours 1 O at 0.97 Å
O ×1 at 0.4691 0.5106 0.5983; neighbours 1 O at 1.47 Å
O ×1 at 0.4826 0.4477 0.1024; neighbours 1 O at 1.48 Å
O ×1 at 0.4763 0.5000 0.4696; neighbours 1 H at 0.98 Å, 1 O at 1.47 Å
O ×1 at 0.4887 0.4665 0.9728; neighbours 1 H at 0.99 Å, 1 O at 1.48 Å
O ×1 at 0.0770 0.6812 0.6461; neighbours 2 H at 0.98–1.00 Å, 1 Ba at 2.78 Å
O ×1 at 0.8197 0.3335 0.6576; neighbours 2 H at 0.97–1.00 Å, 1 Ba at 2.78 Å
O ×1 at 0.5857 0.8982 0.5893; neighbours 2 H at 0.99 Å, 1 Ba at 2.84 Å
O ×1 at 0.2751 0.1743 0.6609; neighbours 2 H at 0.98 Å, 1 Ba at 2.83 Å
O ×1 at 0.8692 0.5723 0.0943; neighbours 2 H at 0.99 Å, 1 Ba at 2.86 Å
O ×1 at 0.0568 0.2364 0.1855; neighbours 2 H at 0.97 Å, 1 Ba at 2.80 Å
O ×1 at 0.3012 0.7973 0.1540; neighbours 2 H at 0.98–1.01 Å, 1 Ba at 2.79 Å
O ×1 at 0.6296 0.0634 0.1348; neighbours 2 H at 0.99 Å, 1 Ba at 2.81 Å
O ×1 at 0.8716 0.4056 0.3903; neighbours 2 H at 0.98 Å, 1 Ba at 2.90 Å
O ×1 at 0.1542 0.7079 0.3739; neighbours 2 H at 0.98 Å, 1 Ba at 2.77 Å
O ×1 at 0.3217 0.1611 0.3699; neighbours 2 H at 0.97–1.00 Å, 1 Ba at 2.78 Å
O ×1 at 0.6851 0.9575 0.3623; neighbours 1 H at 0.96 Å, 1 Ba at 2.72 Å
O ×1 at 0.1579 0.3010 0.8861; neighbours 2 H at 0.98–1.00 Å, 1 Ba at 2.78 Å
O ×1 at 0.9375 0.6456 0.8669; neighbours 1 H at 0.96 Å, 1 Ba at 2.70 Å
O ×1 at 0.7036 0.1416 0.8685; neighbours 2 H at 0.98 Å, 1 Ba at 2.79 Å
O ×1 at 0.3806 0.8622 0.8798; neighbours 2 H at 0.97 Å, 1 Ba at 2.81 Å
Volume 240.7 Å³ per formula unit, formation energy -1.213 eV/atom

NdGe3
Space group Pm-3m (No. 221), 4 atoms in the conventional cell
Cell: a = 4.321 Å
Nd ×1 at 0.5000 0.5000 0.5000; neighbours 12 Ge at 3.06 Å, 6 Nd at 4.32 Å
Ge ×3 at 0.5000 0.0000 0.0000; neighbours 4 Nd at 3.06 Å
Volume 80.7 Å³ per formula unit, formation energy -0.468 eV/atom

ZnCdTeSe
Space group P3m1 (No. 156), 4 atoms in the conventional cell
Cell: a = 4.263 Å, c = 7.113 Å
Zn ×1 at 0.6667 0.3333 0.9848; neighbours 3 Se at 2.55 Å, 1 Te at 2.63 Å
Cd ×1 at 0.0000 0.0000 0.5226; neighbours 1 Se at 2.61 Å, 3 Te at 2.74 Å
Te ×1 at 0.6667 0.3333 0.3547; neighbours 1 Zn at 2.63 Å, 3 Cd at 2.74 Å
Se ×1 at 0.0000 0.0000 0.8899; neighbours 3 Zn at 2.55 Å, 1 Cd at 2.61 Å
Volume 111.9 Å³ per formula unit, formation energy -0.630 eV/atom

PrAg2Tl
Space group Fm-3m (No. 225), 16 atoms in the conventional cell
Cell: a = 7.073 Å
Pr ×4 at 0.5000 0.0000 0.5000; neighbours 8 Ag at 3.06 Å, 6 Tl at 3.54 Å, 12 Pr at 5.00 Å
Tl ×4 at 0.5000 0.0000 0.0000; neighbours 8 Ag at 3.06 Å, 6 Pr at 3.54 Å
Ag ×8 at 0.7500 0.2500 0.2500; neighbours 4 Pr at 3.06 Å, 4 Tl at 3.06 Å, 6 Ag at 3.54 Å
Volume 88.5 Å³ per formula unit, formation energy -0.309 eV/atom

* * *

Relaxed crystal structures (±0.03 eV per atom)

### PbSe
Space group Pnma (No. 62), 8 atoms in the conventional cell
Cell: a = 11.776 Å, b = 4.367 Å, c = 4.324 Å
Pb ×4 at 0.3745 0.7500 0.9150; neighbours 6 Se at 2.80–3.50 Å
Se ×4 at 0.1371 0.7500 0.9656; neighbours 6 Pb at 2.80–3.50 Å
Volume 55.6 Å³ per formula unit, formation energy −0.97 eV per formula unit

### PtI3
Space group C2/c (No. 15), 32 atoms in the conventional cell
Cell: a = 6.721 Å, b = 11.974 Å, c = 13.242 Å, β = 101.14 °
Pt ×4 at 0.5000 0.5971 0.2500; neighbours 6 I at 2.64–2.73 Å
Pt ×4 at 0.2500 0.7500 0.0000; neighbours 6 I at 2.61–3.10 Å
I ×8 at 0.1303 0.9371 0.1390; neighbours 2 Pt at 2.66–3.10 Å
I ×8 at 0.8935 0.7455 0.8791; neighbours 2 Pt at 2.61–2.73 Å
I ×8 at 0.6451 0.8999 0.6228; neighbours 2 Pt at 2.61–2.64 Å
Volume 130.7 Å³ per formula unit, formation energy −0.54 eV per formula unit

### Li3MnVP3O12
Space group C2 (No. 5), 80 atoms in the conventional cell
Cell: a = 13.954 Å, b = 8.761 Å, c = 8.665 Å, β = 124.51 °
Li ×4 at 0.1932 0.9731 0.3758; neighbours 5 O at 1.96–2.29 Å
Li ×4 at 0.2402 0.2509 0.2339; neighbours 6 O at 2.05–2.43 Å
Li ×4 at 0.1960 0.0286 0.8786; neighbours 5 O at 1.97–2.33 Å
Mn ×4 at 0.6118 0.7563 0.4065; neighbours 6 O at 1.86–2.22 Å
V ×4 at 0.6112 0.2460 0.8986; neighbours 6 O at 1.90–2.10 Å
P ×4 at 0.6541 0.0894 0.2836; neighbours 4 O at 1.50–1.56 Å
P ×2 at 0.0000 0.0414 0.0000; neighbours 4 O at 1.52 Å
P ×4 at 0.1530 0.4094 0.7846; neighbours 4 O at 1.51–1.56 Å
P ×2 at 0.5000 0.4588 0.5000; neighbours 4 O at 1.53 Å
O ×4 at 0.3067 0.8762 0.3414; neighbours 1 P at 1.51 Å, 1 Li at 1.96 Å, 1 Mn at 2.09 Å
O ×4 at 0.0680 0.0591 0.4481; neighbours 1 P at 1.54 Å, 1 Mn at 1.93 Å, 1 Li at 2.29 Å
O ×4 at 0.4705 0.8570 0.3012; neighbours 1 P at 1.51 Å, 1 Mn at 1.86 Å
O ×4 at 0.9063 0.1352 0.8339; neighbours 1 P at 1.52 Å, 2 Li at 2.05–2.10 Å, 1 Mn at 2.22 Å
O ×4 at 0.6745 0.9170 0.3268; neighbours 1 P at 1.54 Å, 1 Mn at 1.98 Å, 2 Li at 2.11–2.21 Å
O ×4 at 0.7644 0.6696 0.5227; neighbours 1 P at 1.56 Å, 1 Mn at 1.92 Å, 2 Li at 2.03–2.43 Å
O ×4 at 0.0638 0.9400 0.9405; neighbours 1 P at 1.54 Å, 1 V at 1.93 Å, 1 Li at 2.33 Å
O ×4 at 0.4096 0.3632 0.3303; neighbours 1 P at 1.53 Å, 1 V at 2.10 Å, 2 Li at 2.13–2.24 Å
O ×4 at 0.2710 0.8309 0.0204; neighbours 1 P at 1.56 Å, 1 V at 1.99 Å, 2 Li at 2.04–2.23 Å
O ×4 at 0.3150 0.1241 0.8551; neighbours 1 P at 1.52 Å, 1 Li at 1.97 Å, 1 V at 2.07 Å
O ×4 at 0.9667 0.6426 0.7878; neighbours 1 P at 1.50 Å, 1 V at 1.90 Å
O ×4 at 0.1737 0.5815 0.8270; neighbours 1 P at 1.54 Å, 1 V at 1.96 Å, 2 Li at 2.16–2.18 Å
Volume 218.2 Å³ per formula unit, formation energy −50.63 eV per formula unit